Crystal structure (computed, ±0.03 eV per atom)

Li2CrFeO4
Space group Imma (No. 74), 32 atoms in the conventional cell
Cell: a = 5.816 Å, b = 5.846 Å, c = 8.248 Å
Li ×4 at 0.0000 0.5000 0.5000
Li ×4 at 0.2500 0.7500 0.7500
Cr ×4 at 0.2500 0.7500 0.2500
Fe ×4 at 0.0000 0.0000 0.0000
O ×8 at 0.0000 0.4834 0.7556
O ×8 at 0.7615 0.7500 0.0084
Volume 70.1 Å³ per formula unit, formation energy -17.47 eV per formula unit

Crystal structures (±0.03 eV/atom)

### Li3MnVP3O12
Space group P1 (No. 1), 80 atoms in the conventional cell
Cell: a = 8.276 Å, b = 8.621 Å, c = 11.951 Å, α = 88.33 °, β = 88.37 °, γ = 89.03 °
Li: neighbours 4 to 6 O at 1.85–2.48 Å
Mn: neighbours 6 O at 1.83–2.45 Å
V: neighbours 6 O at 1.89–2.16 Å
P: neighbours 4 O at 1.50–1.57 Å
O: neighbours 1 P at 1.50–1.57 Å, 0 to 1 V at 1.89–2.16 Å, 0 to 2 Li at 1.85–2.48 Å, 0 to 1 Mn at 1.83–2.45 Å
Volume 213.0 Å³ per formula unit, formation energy -2.562 eV/atom

### LiSr2CdWO6
Space group P-1 (No. 2), 11 atoms in the conventional cell
Cell: a = 5.400 Å, b = 5.719 Å, c = 5.977 Å, α = 118.15 °, β = 111.08 °, γ = 90.35 °
Sr ×2; neighbours 8 O at 2.47–3.30 Å
Li ×1; neighbours 6 O at 2.02–2.44 Å
Cd ×1; neighbours 4 O at 2.16 Å
W ×1; neighbours 6 O at 1.89–2.04 Å
O ×2; neighbours 1 Li at 2.02 Å, 1 W at 2.04 Å, 1 Cd at 2.16 Å, 2 Sr at 2.47–2.53 Å
O ×2; neighbours 1 W at 1.89 Å, 1 Li at 2.44 Å, 4 Sr at 2.52–3.30 Å
O ×2; neighbours 1 Li at 2.03 Å, 1 W at 2.04 Å, 1 Cd at 2.17 Å, 2 Sr at 2.47–2.55 Å
Volume 148.3 Å³ per formula unit, formation energy -2.351 eV/atom

### K3LiTi7O16
Space group P1 (No. 1), 27 atoms in the conventional cell
Cell: a = 7.019 Å, b = 7.023 Å, c = 7.988 Å, α = 96.65 °, β = 97.11 °, γ = 114.60 °
K ×1; neighbours 7 O at 2.70–3.17 Å
K ×1; neighbours 8 O at 2.66–3.39 Å
K ×1; neighbours 8 O at 2.66–3.27 Å
Li ×1; neighbours 6 O at 2.01–2.24 Å
Ti ×1; neighbours 6 O at 1.70–2.32 Å
Ti ×1; neighbours 6 O at 1.87–2.13 Å
Ti ×1; neighbours 6 O at 1.87–2.13 Å
Ti ×1; neighbours 6 O at 1.87–2.11 Å
Ti ×1; neighbours 6 O at 1.84–2.14 Å
Ti ×1; neighbours 6 O at 1.70–2.32 Å
Ti ×1; neighbours 6 O at 1.87–2.11 Å
O ×1; neighbours 2 Ti at 1.84–1.91 Å, 2 K at 2.66–2.87 Å
O ×1; neighbours 4 Ti at 1.97–2.32 Å, 1 K at 3.25 Å
O ×1; neighbours 1 Ti at 1.70 Å, 1 Li at 2.07 Å, 3 K at 2.67–3.27 Å
O ×1; neighbours 3 Ti at 1.94–2.03 Å, 1 Li at 2.07 Å, 1 K at 3.17 Å
O ×1; neighbours 4 Ti at 1.98–2.13 Å
O ×1; neighbours 3 Ti at 1.91–2.04 Å, 1 Li at 2.01 Å
O ×1; neighbours 2 Ti at 1.87 Å, 3 K at 2.76–3.23 Å
O ×1; neighbours 2 Ti at 1.87 Å, 2 K at 2.73 Å
O ×1; neighbours 3 Ti at 1.92–2.08 Å, 1 Li at 2.24 Å
O ×1; neighbours 2 Ti at 1.84–1.91 Å, 2 K at 2.66–2.89 Å
O ×1; neighbours 3 Ti at 1.92–2.08 Å, 1 Li at 2.23 Å
O ×1; neighbours 1 Ti at 1.70 Å, 1 Li at 2.07 Å, 3 K at 2.67–3.39 Å
O ×1; neighbours 4 Ti at 1.97–2.32 Å, 1 K at 3.23 Å
O ×1; neighbours 2 Ti at 1.87 Å, 3 K at 2.74–3.23 Å
O ×1; neighbours 4 Ti at 1.98–2.13 Å
O ×1; neighbours 2 Ti at 1.87 Å, 2 K at 2.73–2.74 Å
Volume 349.1 Å³ per formula unit, formation energy -3.082 eV/atom

### La3C2I3
Space group C222_1 (No. 20), 128 atoms in the conventional cell
Cell: a = 11.932 Å, b = 17.629 Å, c = 17.654 Å
La ×8; neighbours 3 C at 2.37–2.79 Å, 4 I at 3.28–3.35 Å
La ×8; neighbours 3 C at 2.42–2.82 Å, 4 I at 3.23–3.43 Å
La ×8; neighbours 4 C at 2.62–2.88 Å, 4 I at 3.24–3.45 Å
La ×4; neighbours 2 C at 2.41 Å, 4 I at 3.25–3.35 Å
La ×8; neighbours 4 C at 2.61–2.87 Å, 4 I at 3.25–3.49 Å
La ×8; neighbours 3 C at 2.38–2.76 Å, 4 I at 3.26–3.35 Å
La ×4; neighbours 4 C at 2.66–2.91 Å, 4 I at 3.23–3.50 Å
C ×8; neighbours 1 C at 1.38 Å, 5 La at 2.41–2.87 Å
C ×8; neighbours 1 C at 1.38 Å, 5 La at 2.38–2.82 Å
C ×8; neighbours 1 C at 1.38 Å, 5 La at 2.42–2.88 Å
C ×8; neighbours 1 C at 1.38 Å, 5 La at 2.37–2.91 Å
I ×8; neighbours 4 La at 3.25–3.49 Å
I ×8; neighbours 4 La at 3.25–3.35 Å
I ×8; neighbours 4 La at 3.23–3.45 Å
I ×8; neighbours 4 La at 3.23–3.40 Å
I ×8; neighbours 4 La at 3.23–3.50 Å
I ×8; neighbours 4 La at 3.24–3.35 Å
Volume 232.1 Å³ per formula unit, formation energy -1.196 eV/atom

### Li2Ni3WO8
Space group C2/c (No. 15), 56 atoms in the conventional cell
Cell: a = 9.894 Å, b = 5.893 Å, c = 10.180 Å, β = 107.92 °
Li ×8; neighbours 4 O at 1.91–1.99 Å
Ni ×4; neighbours 6 O at 1.97–2.11 Å
Ni ×4; neighbours 6 O at 1.89–2.10 Å
Ni ×4; neighbours 6 O at 1.88–2.14 Å
W ×4; neighbours 6 O at 1.84–2.10 Å
O ×8; neighbours 3 Ni at 1.88–1.97 Å, 1 Li at 1.99 Å
O ×8; neighbours 1 W at 1.88 Å, 1 Li at 1.91 Å, 2 Ni at 2.10 Å
O ×8; neighbours 1 W at 1.84 Å, 1 Li at 1.97 Å, 2 Ni at 2.07–2.14 Å
O ×8; neighbours 2 Ni at 1.93 Å, 1 Li at 1.94 Å, 1 W at 2.10 Å
Volume 141.2 Å³ per formula unit, formation energy -1.674 eV/atom

### Bi2S3O12
Space group C2/c (No. 15), 68 atoms in the conventional cell
Cell: a = 15.263 Å, b = 7.631 Å, c = 9.542 Å, β = 122.69 °
Bi ×8; neighbours 6 O at 2.20–2.60 Å
S ×8; neighbours 4 O at 1.46–1.49 Å
S ×4; neighbours 4 O at 1.47 Å
O ×8; neighbours 1 S at 1.47 Å, 1 Bi at 2.30 Å
O ×8; neighbours 1 S at 1.46 Å, 1 Bi at 2.60 Å
O ×8; neighbours 1 S at 1.49 Å, 1 Bi at 2.33 Å
O ×8; neighbours 1 S at 1.47 Å, 1 Bi at 2.29 Å
O ×8; neighbours 1 S at 1.47 Å, 1 Bi at 2.37 Å
O ×8; neighbours 1 S at 1.48 Å, 1 Bi at 2.20 Å
Volume 233.8 Å³ per formula unit, formation energy -1.462 eV/atom